## Relaxed crystal structure (computed, ±0.03 eV per atom)

Ti2VSe4
Space group Cm (No. 8), 14 atoms in the conventional cell
Cell: a = 13.328 Å, b = 3.531 Å, c = 6.354 Å, β = 117.34 °
Ti ×2 at 0.0003 0.0000 0.9996; neighbours 6 Se at 2.54–2.61 Å
Ti ×2 at 0.2471 0.5000 0.7024; neighbours 6 Se at 2.51–2.72 Å
V ×2 at 0.2534 0.0000 0.2971; neighbours 6 Se at 2.51–2.69 Å
Se ×2 at 0.3893 0.5000 0.5474; neighbours 2 Ti at 2.51–2.56 Å, 2 V at 2.51 Å
Se ×2 at 0.1095 0.0000 0.4491; neighbours 1 V at 2.51 Å, 3 Ti at 2.52–2.54 Å
Se ×2 at 0.1360 0.5000 0.9701; neighbours 3 Ti at 2.59–2.72 Å, 2 V at 2.63 Å
Se ×2 at 0.3642 0.0000 0.0344; neighbours 4 Ti at 2.61–2.64 Å, 1 V at 2.69 Å
Volume 132.8 Å³ per formula unit, formation energy -8.35 eV per formula unit